JH9C4N3O6 in Pnna (No. 52): J = Mn, Fe, Co, Ni and Zn (computed, from a machine-learned potential, ±1.2 kcal/mol per atom)

MnH9C4N3O6: a 8.386 Å; b 11.824 Å; c 9.076 Å; volume per formula unit 225.0 Å³; energy of formation −438 kcal/mol. FeH9C4N3O6: a 8.279 Å; b 11.682 Å; c 8.965 Å; volume per formula unit 216.7 Å³; energy of formation −405 kcal/mol. CoH9C4N3O6: a 8.208 Å; b 11.604 Å; c 8.928 Å; volume per formula unit 212.6 Å³; energy of formation −398 kcal/mol. NiH9C4N3O6: a 8.140 Å; b 11.505 Å; c 8.839 Å; volume per formula unit 207.0 Å³; energy of formation −397 kcal/mol. ZnH9C4N3O6: a 8.212 Å; b 11.578 Å; c 8.928 Å; volume per formula unit 212.2 Å³; energy of formation −419 kcal/mol.